AgGaSeS polymorphs (calculated, ±7 meV/atom)

A) Cc, 90.6 Å³ per formula unit, energy above the lowest 0 meV/atom
   Ga: 2 S at 2.28 Å, 2 Se at 2.39 Å
   Ag: 2 S at 2.52–2.54 Å, 2 Se at 2.63–2.65 Å
   Se: 2 Ga at 2.39 Å, 2 Ag at 2.63–2.65 Å
   S: 2 Ga at 2.28 Å, 2 Ag at 2.52–2.54 Å

B) I2_12_12_1, 90.5 Å³ per formula unit, energy above the lowest 1 meV/atom
   Ga: 2 S at 2.29 Å, 2 Se at 2.39 Å
   Ag: 2 S at 2.54 Å, 2 Se at 2.63 Å
   Se: 2 Ga at 2.39 Å, 2 Ag at 2.63 Å
   S: 2 Ga at 2.29 Å, 2 Ag at 2.54 Å

* * *

Relaxed crystal structures (±0.7 kcal/mol per atom)

AgGaS2
Space group R3m (No. 160), 12 atoms in the conventional cell
Cell: a = 3.551 Å, c = 20.580 Å
Ga ×3 at 0.3333 0.6667 0.6679; neighbours 6 S at 2.40–2.50 Å
Ag ×3 at 0.0000 0.0000 0.8456; neighbours 4 S at 2.40–2.71 Å
S ×3 at 0.0000 0.0000 0.7288; neighbours 3 Ga at 2.40 Å, 1 Ag at 2.40 Å
S ×3 at 0.3333 0.6667 0.9316; neighbours 3 Ga at 2.50 Å, 3 Ag at 2.71 Å
Volume 74.9 Å³ per formula unit, formation energy −46 kcal/mol
Same arrangement of atoms: AgScO2, AgAlS2, AgFeS2

AgGaS2
Space group Cc (No. 9), 16 atoms in the conventional cell
Cell: a = 8.096 Å, b = 8.098 Å, c = 6.563 Å, β = 128.00 °
Ga ×4 at 0.0059 0.6247 0.9937; neighbours 4 S at 2.28 Å
Ag ×4 at 0.0049 0.1232 0.9938; neighbours 4 S at 2.54 Å
S ×4 at 0.1106 0.6063 0.7426; neighbours 2 Ga at 2.28 Å, 2 Ag at 2.54 Å
S ×4 at 0.6506 0.3548 0.2449; neighbours 2 Ga at 2.28 Å, 2 Ag at 2.54 Å
Volume 84.8 Å³ per formula unit, formation energy −61 kcal/mol

* * *

Isostructural Na2AgGaR6, R = F, Cl and I, Fm-3m (No. 225) (±3 kJ/mol per atom)

Na2AgGaF6: a 8.391 Å; volume per formula unit 147.7 Å³; R–Ga distance 1.87 Å; energy of formation -2413 kJ/mol. Na2AgGaCl6: a 9.949 Å; volume per formula unit 246.2 Å³; R–Ga distance 2.34 Å; energy of formation -1331 kJ/mol. Na2AgGaI6: a 11.369 Å; volume per formula unit 367.4 Å³; R–Ga distance 2.76 Å; energy of formation -633 kJ/mol.

* * *

Relaxed crystal structures (±0.05 eV/atom)

AgZn2GaSe4
Space group I-42m (No. 121), 16 atoms in the conventional cell
Cell: a = 5.794 Å, c = 11.131 Å
Zn ×4; neighbours 4 Se at 2.46 Å
Ga ×2; neighbours 4 Se at 2.40 Å
Ag ×2; neighbours 4 Se at 2.60 Å
Se ×8; neighbours 1 Ga at 2.40 Å, 2 Zn at 2.46 Å, 1 Ag at 2.60 Å
Volume 186.8 Å³ per formula unit, formation energy -0.739 eV/atom
Same arrangement of atoms: Cu2HgSnSe4, Cu2MnSnS4, Cu2CdSnTe4, Cu2FeSiSe4

Sm2AgGa
Space group Fm-3m (No. 225), 16 atoms in the conventional cell
Cell: a = 7.281 Å
Sm ×8; neighbours 4 Ag at 3.15 Å, 4 Ga at 3.15 Å, 6 Sm at 3.64 Å
Ga ×4; neighbours 8 Sm at 3.15 Å
Ag ×4; neighbours 8 Sm at 3.15 Å
Volume 96.5 Å³ per formula unit, formation energy -0.467 eV/atom
Same arrangement of atoms: NaSr2Tl, MgPm2Ge, Tb2HgIn, Tm2ZnHg

SmAgGa3
Space group I-4m2 (No. 119), 10 atoms in the conventional cell
Cell: a = 4.190 Å, c = 10.841 Å
Sm ×2; neighbours 12 Ga at 3.20–3.43 Å, 4 Ag at 3.43 Å, 4 Sm at 4.19 Å
Ga ×2; neighbours 4 Ga at 2.58 Å, 4 Ag at 2.96 Å, 4 Sm at 3.43 Å
Ga ×4; neighbours 3 Ga at 2.40–2.58 Å, 2 Ag at 2.58 Å, 4 Sm at 3.20 Å
Ag ×2; neighbours 8 Ga at 2.58–2.96 Å, 4 Sm at 3.43 Å
Volume 95.2 Å³ per formula unit, formation energy -0.544 eV/atom
Same arrangement of atoms: UNiGa3, SmNiGa3, MgEuGa3, CePtAl3

TbAgGa2
Space group Pnma (No. 62), 16 atoms in the conventional cell
Cell: a = 6.891 Å, b = 4.311 Å, c = 10.143 Å
Tb ×4; neighbours 9 Ga at 2.96–3.46 Å, 5 Ag at 3.18–3.40 Å, 4 Tb at 3.79–4.31 Å
Ga ×4; neighbours 3 Ga at 2.63–2.72 Å, 2 Ag at 2.66–2.69 Å, 5 Tb at 2.96–3.46 Å
Ga ×4; neighbours 3 Ga at 2.63–2.72 Å, 3 Ag at 2.70–2.82 Å, 4 Tb at 3.00–3.24 Å
Ag ×4; neighbours 5 Ga at 2.66–2.82 Å, 2 Ag at 2.98 Å, 5 Tb at 3.18–3.40 Å
Volume 75.3 Å³ per formula unit, formation energy -0.590 eV/atom